# Crystal structures (calculated, from a machine-learned potential, ±0.03 eV/atom)

Li7Fe8B8O24
Space group P1 (No. 1), 47 atoms in the conventional cell
Cell: a = 5.162 Å, b = 8.911 Å, c = 11.157 Å, α = 67.43 °, β = 77.08 °, γ = 89.96 °
Li ×1 at 0.9675 0.9648 0.4031; neighbours 4 O at 1.90–2.12 Å
Li ×1 at 0.7031 0.7170 0.9126; neighbours 4 O at 1.90–2.01 Å
Li ×1 at 0.5206 0.5022 0.6560; neighbours 4 O at 1.86–2.06 Å
Li ×1 at 0.7314 0.7526 0.1683; neighbours 4 O at 1.87–1.98 Å
Li ×1 at 0.2509 0.2358 0.8583; neighbours 4 O at 1.90–2.06 Å
Li ×1 at 0.0147 0.9950 0.6625; neighbours 4 O at 1.89–2.05 Å
Li ×1 at 0.2285 0.2538 0.1666; neighbours 4 O at 1.87–2.06 Å
Fe ×1 at 0.9892 0.6369 0.3804; neighbours 5 O at 1.89–2.07 Å
Fe ×1 at 0.7387 0.0590 0.8855; neighbours 5 O at 1.97–2.23 Å
Fe ×1 at 0.5249 0.8467 0.6317; neighbours 5 O at 1.97–2.17 Å
Fe ×1 at 0.7465 0.4352 0.1347; neighbours 5 O at 1.98–2.20 Å
Fe ×1 at 0.2258 0.5558 0.8850; neighbours 5 O at 1.95–2.27 Å
Fe ×1 at 0.4700 0.1596 0.3862; neighbours 5 O at 1.94–2.31 Å
Fe ×1 at 0.0327 0.3427 0.6277; neighbours 5 O at 1.94–2.26 Å
Fe ×1 at 0.2539 0.9410 0.1274; neighbours 5 O at 1.93–2.30 Å
B ×1 at 0.9698 0.3108 0.3772; neighbours 3 O at 1.36–1.39 Å
B ×1 at 0.7338 0.3989 0.8769; neighbours 3 O at 1.37 Å
B ×1 at 0.5172 0.1791 0.6396; neighbours 3 O at 1.37 Å
B ×1 at 0.7561 0.1015 0.1328; neighbours 3 O at 1.37–1.39 Å
B ×1 at 0.4886 0.8164 0.3786; neighbours 3 O at 1.37–1.40 Å
B ×1 at 0.2334 0.8948 0.8760; neighbours 3 O at 1.38 Å
B ×1 at 0.0283 0.6885 0.6204; neighbours 3 O at 1.37–1.40 Å
B ×1 at 0.2683 0.6029 0.1288; neighbours 3 O at 1.37–1.40 Å
O ×1 at 0.9731 0.8914 0.8654; neighbours 1 B at 1.38 Å, 2 Li at 1.92–2.05 Å, 1 Fe at 1.97 Å
O ×1 at 0.8929 0.2861 0.8486; neighbours 1 B at 1.38 Å, 1 Li at 1.92 Å, 2 Fe at 2.03–2.26 Å
O ×1 at 0.8324 0.5123 0.9159; neighbours 1 B at 1.38 Å, 1 Li at 1.93 Å, 2 Fe at 2.00–2.20 Å
O ×1 at 0.9121 0.8296 0.6113; neighbours 1 B at 1.37 Å, 2 Li at 1.89–2.12 Å, 1 Fe at 1.97 Å
O ×1 at 0.9070 0.5765 0.5842; neighbours 1 B at 1.40 Å, 1 Li at 1.99 Å, 2 Fe at 2.07–2.09 Å
O ×1 at 0.7659 0.1535 0.6665; neighbours 1 B at 1.38 Å, 1 Li at 1.91 Å, 2 Fe at 2.03–2.23 Å
O ×1 at 0.7342 0.3402 0.3400; neighbours 1 B at 1.36 Å, 2 Fe at 1.94–2.10 Å
O ×1 at 0.4786 0.4020 0.8601; neighbours 1 B at 1.37 Å, 2 Li at 1.90–2.06 Å, 1 Fe at 1.95 Å
O ×1 at 0.3958 0.7849 0.8452; neighbours 1 B at 1.38 Å, 1 Li at 1.90 Å, 2 Fe at 2.07–2.17 Å
O ×1 at 0.5798 0.9290 0.4187; neighbours 1 B at 1.37 Å, 1 Li at 1.98 Å, 2 Fe at 2.05–2.15 Å
O ×1 at 0.6458 0.6995 0.3599; neighbours 1 B at 1.37 Å, 1 Fe at 1.89 Å, 1 Li at 1.95 Å
O ×1 at 0.3322 0.0075 0.9162; neighbours 1 B at 1.39 Å, 1 Li at 1.96 Å, 2 Fe at 2.07–2.14 Å
O ×1 at 0.6544 0.9825 0.0988; neighbours 1 B at 1.39 Å, 1 Li at 1.97 Å, 2 Fe at 2.03–2.15 Å
O ×1 at 0.3902 0.3080 0.6546; neighbours 1 B at 1.37 Å, 2 Li at 1.86–2.06 Å, 1 Fe at 1.94 Å
O ×1 at 0.3930 0.0730 0.6019; neighbours 1 B at 1.38 Å, 1 Li at 1.95 Å, 2 Fe at 2.06–2.17 Å
O ×1 at 0.5931 0.2123 0.1607; neighbours 1 B at 1.38 Å, 1 Li at 1.91 Å, 2 Fe at 2.03–2.31 Å
O ×1 at 0.5387 0.6276 0.1101; neighbours 1 B at 1.37 Å, 2 Li at 1.87–2.01 Å, 1 Fe at 1.98 Å
O ×1 at 0.2620 0.6570 0.6609; neighbours 1 B at 1.37 Å, 1 Li at 1.93 Å, 2 Fe at 2.05–2.27 Å
O ×1 at 0.2342 0.8219 0.3524; neighbours 1 B at 1.40 Å, 2 Fe at 1.96–2.30 Å, 1 Li at 2.01 Å
O ×1 at 0.0788 0.4188 0.4194; neighbours 1 B at 1.39 Å, 2 Fe at 1.90–2.11 Å
O ×1 at 0.0992 0.1790 0.3707; neighbours 1 B at 1.37 Å, 2 Li at 1.90–2.06 Å, 1 Fe at 1.96 Å
O ×1 at 0.1588 0.4846 0.0990; neighbours 1 B at 1.38 Å, 1 Li at 1.96 Å, 2 Fe at 2.09–2.17 Å
O ×1 at 0.1017 0.7024 0.1759; neighbours 1 B at 1.40 Å, 1 Li at 1.98 Å, 2 Fe at 2.07–2.09 Å
O ×1 at 0.0182 0.1063 0.1381; neighbours 1 B at 1.37 Å, 1 Li at 1.87 Å, 1 Fe at 1.93 Å
Volume 459.9 Å³ per formula unit, formation energy -2.232 eV/atom

LiFe2B2O6
Space group P1 (No. 1), 44 atoms in the conventional cell
Cell: a = 5.161 Å, b = 8.917 Å, c = 11.161 Å, α = 113.52 °, β = 103.07 °, γ = 90.08 °
Li ×1 at 0.9759 0.6491 0.6500; neighbours 4 O at 1.83–2.05 Å
Li ×1 at 0.7550 0.4058 0.1455; neighbours 4 O at 1.89–2.05 Å
Li ×1 at 0.5117 0.8452 0.3393; neighbours 4 O at 1.87–2.06 Å
Li ×1 at 0.7433 0.0901 0.8425; neighbours 4 O at 1.92–2.09 Å
Fe ×1 at 0.9791 0.9748 0.6193; neighbours 5 O at 1.93–2.13 Å
Fe ×1 at 0.7535 0.0548 0.1213; neighbours 5 O at 1.95–2.13 Å
Fe ×1 at 0.5063 0.5157 0.3700; neighbours 5 O at 1.90–2.04 Å
Fe ×1 at 0.7611 0.4386 0.8669; neighbours 5 O at 1.92–2.07 Å
Fe ×1 at 0.2399 0.5665 0.1113; neighbours 5 O at 1.89–2.35 Å
Fe ×1 at 0.4506 0.4565 0.6171; neighbours 5 O at 1.90–2.25 Å
Fe ×1 at 0.0258 0.0287 0.3690; neighbours 5 O at 1.88–2.09 Å
Fe ×1 at 0.2677 0.9350 0.8753; neighbours 5 O at 1.86–2.15 Å
B ×1 at 0.9601 0.3109 0.6174; neighbours 3 O at 1.35–1.39 Å
B ×1 at 0.7473 0.7282 0.1280; neighbours 3 O at 1.35–1.40 Å
B ×1 at 0.5238 0.1788 0.3671; neighbours 3 O at 1.36–1.38 Å
B ×1 at 0.7615 0.7664 0.8654; neighbours 3 O at 1.36–1.39 Å
B ×1 at 0.4841 0.8013 0.6263; neighbours 3 O at 1.35–1.40 Å
B ×1 at 0.2291 0.2291 0.1147; neighbours 3 O at 1.35–1.40 Å
B ×1 at 0.0097 0.6904 0.3674; neighbours 3 O at 1.36–1.39 Å
B ×1 at 0.2694 0.2663 0.8709; neighbours 3 O at 1.36–1.40 Å
O ×1 at 0.9626 0.2255 0.1051; neighbours 1 B at 1.35 Å, 1 Li at 1.89 Å, 1 Fe at 1.95 Å
O ×1 at 0.9134 0.8694 0.1652; neighbours 1 B at 1.38 Å, 2 Fe at 2.03–2.09 Å
O ×1 at 0.8411 0.5739 0.0736; neighbours 1 B at 1.40 Å, 2 Fe at 2.01–2.07 Å, 1 Li at 2.05 Å
O ×1 at 0.8479 0.5568 0.3451; neighbours 1 B at 1.36 Å, 1 Fe at 1.90 Å, 1 Li at 2.03 Å
O ×1 at 0.9165 0.8445 0.4090; neighbours 1 B at 1.39 Å, 2 Fe at 1.98–2.11 Å, 1 Li at 2.06 Å
O ×1 at 0.7560 0.1568 0.3232; neighbours 1 B at 1.38 Å, 2 Fe at 1.91–2.06 Å
O ×1 at 0.7384 0.3279 0.6714; neighbours 1 B at 1.39 Å, 2 Fe at 1.98–2.01 Å
O ×1 at 0.5024 0.7388 0.1522; neighbours 1 B at 1.35 Å, 1 Fe at 1.89 Å, 1 Li at 1.91 Å
O ×1 at 0.3870 0.3795 0.1669; neighbours 1 B at 1.40 Å, 1 Li at 1.99 Å, 2 Fe at 2.04–2.09 Å
O ×1 at 0.5754 0.6460 0.5724; neighbours 1 B at 1.40 Å, 2 Fe at 2.03–2.08 Å, 1 Li at 2.05 Å
O ×1 at 0.6369 0.9376 0.6506; neighbours 1 B at 1.35 Å, 1 Fe at 1.93 Å, 1 Li at 1.97 Å
O ×1 at 0.3529 0.0868 0.0687; neighbours 1 B at 1.38 Å, 2 Fe at 1.98–2.07 Å
O ×1 at 0.6465 0.9136 0.9088; neighbours 1 B at 1.39 Å, 2 Fe at 1.93–2.13 Å, 1 Li at 2.09 Å
O ×1 at 0.3896 0.0520 0.3731; neighbours 1 B at 1.36 Å, 1 Li at 1.87 Å, 1 Fe at 1.88 Å
O ×1 at 0.4338 0.3321 0.4083; neighbours 1 B at 1.38 Å, 2 Fe at 1.91–2.12 Å
O ×1 at 0.6167 0.6221 0.8363; neighbours 1 B at 1.37 Å, 2 Fe at 1.92–2.25 Å
O ×1 at 0.5356 0.2742 0.8768; neighbours 1 B at 1.36 Å, 1 Li at 1.92 Å, 1 Fe at 1.92 Å
O ×1 at 0.2624 0.6755 0.3431; neighbours 1 B at 1.39 Å, 2 Fe at 1.97–2.35 Å, 1 Li at 2.01 Å
O ×1 at 0.2414 0.8133 0.6624; neighbours 1 B at 1.39 Å, 1 Li at 1.95 Å, 2 Fe at 2.10–2.15 Å
O ×1 at 0.0499 0.1576 0.5668; neighbours 1 B at 1.38 Å, 2 Fe at 2.00–2.02 Å
O ×1 at 0.0804 0.4424 0.6129; neighbours 1 B at 1.35 Å, 1 Li at 1.83 Å, 1 Fe at 1.90 Å
O ×1 at 0.1373 0.4047 0.9085; neighbours 1 B at 1.37 Å, 2 Fe at 1.95–2.08 Å
O ×1 at 0.1246 0.1148 0.8312; neighbours 1 B at 1.40 Å, 2 Fe at 1.96–2.13 Å, 1 Li at 2.02 Å
O ×1 at 0.0105 0.7688 0.8449; neighbours 1 B at 1.36 Å, 1 Fe at 1.86 Å, 1 Li at 1.97 Å
Volume 114.1 Å³ per formula unit, formation energy -2.185 eV/atom

LiFe4B4O12
Space group C2 (No. 5), 84 atoms in the conventional cell
Cell: a = 5.208 Å, b = 8.923 Å, c = 19.751 Å, β = 90.23 °
Li ×4 at 0.3435 0.0074 0.6985; neighbours 4 O at 1.87–2.07 Å
Fe ×4 at 0.6608 0.6690 0.0620; neighbours 5 O at 1.83–2.03 Å
Fe ×4 at 0.1687 0.1529 0.5615; neighbours 5 O at 1.85–2.06 Å
Fe ×4 at 0.1617 0.8428 0.3166; neighbours 5 O at 1.92–2.12 Å
Fe ×4 at 0.6538 0.3311 0.8106; neighbours 5 O at 1.86–2.08 Å
B ×4 at 0.8341 0.8344 0.9371; neighbours 3 O at 1.34–1.39 Å
B ×4 at 0.3279 0.3203 0.4382; neighbours 3 O at 1.35–1.39 Å
B ×4 at 0.3394 0.6709 0.1915; neighbours 3 O at 1.35–1.38 Å
B ×4 at 0.3350 0.6672 0.6857; neighbours 3 O at 1.34–1.39 Å
O ×4 at 0.4251 0.3082 0.0905; neighbours 1 B at 1.39 Å, 2 Fe at 1.94–2.01 Å
O ×4 at 0.4226 0.2995 0.5829; neighbours 1 B at 1.38 Å, 2 Fe at 1.91–2.07 Å
O ×4 at 0.7007 0.7111 0.9618; neighbours 1 B at 1.39 Å, 2 Fe at 1.97–2.03 Å
O ×4 at 0.6925 0.6950 0.4602; neighbours 1 B at 1.39 Å, 2 Fe at 1.96–2.04 Å
O ×4 at 0.3050 0.0406 0.3135; neighbours 1 B at 1.34 Å, 1 Li at 1.87 Å, 1 Fe at 1.92 Å
O ×4 at 0.2454 0.0300 0.7966; neighbours 1 B at 1.35 Å, 1 Fe at 1.86 Å, 1 Li at 2.02 Å
O ×4 at 0.2640 0.9730 0.0605; neighbours 1 B at 1.34 Å, 1 Fe at 1.83 Å
O ×4 at 0.2826 0.9568 0.5658; neighbours 1 B at 1.35 Å, 1 Fe at 1.85 Å
O ×4 at 0.6953 0.2912 0.2127; neighbours 1 B at 1.38 Å, 2 Fe at 1.91–2.11 Å
O ×4 at 0.2278 0.8013 0.7083; neighbours 1 B at 1.39 Å, 1 Li at 1.95 Å, 2 Fe at 2.08–2.12 Å
O ×4 at 0.4113 0.6683 0.3366; neighbours 1 B at 1.39 Å, 2 Fe at 2.06 Å, 1 Li at 2.07 Å
O ×4 at 0.4269 0.6972 0.8391; neighbours 1 B at 1.38 Å, 2 Fe at 1.94–2.02 Å
Volume 229.5 Å³ per formula unit, formation energy -2.144 eV/atom

Li5Fe8B8O24
Space group P1 (No. 1), 45 atoms in the conventional cell
Cell: a = 5.148 Å, b = 8.945 Å, c = 9.825 Å, α = 89.02 °, β = 89.39 °, γ = 89.57 °
Li ×1 at 0.1638 0.1677 0.6136; neighbours 4 O at 1.90–2.15 Å
Li ×1 at 0.3334 0.3233 0.8881; neighbours 5 O at 1.97–2.34 Å
Li ×1 at 0.6528 0.6816 0.6671; neighbours 4 O at 1.88–1.97 Å
Li ×1 at 0.6836 0.6713 0.1542; neighbours 4 O at 1.87–2.12 Å
Li ×1 at 0.8390 0.8351 0.3827; neighbours 5 O at 1.92–2.28 Å
Fe ×1 at 0.1468 0.8315 0.6305; neighbours 5 O at 1.94–2.17 Å
Fe ×1 at 0.1750 0.4905 0.1352; neighbours 5 O at 1.86–2.10 Å
Fe ×1 at 0.3250 0.9851 0.8825; neighbours 5 O at 1.91–2.10 Å
Fe ×1 at 0.3475 0.6468 0.3867; neighbours 5 O at 1.94–2.24 Å
Fe ×1 at 0.6524 0.3479 0.6317; neighbours 5 O at 1.95–2.16 Å
Fe ×1 at 0.6846 0.0062 0.1266; neighbours 5 O at 1.96–2.22 Å
Fe ×1 at 0.8267 0.1731 0.3761; neighbours 5 O at 1.89–2.13 Å
Fe ×1 at 0.8235 0.5112 0.8815; neighbours 5 O at 1.90–2.19 Å
B ×1 at 0.1635 0.5007 0.6380; neighbours 3 O at 1.36–1.39 Å
B ×1 at 0.1743 0.8236 0.1322; neighbours 3 O at 1.36–1.40 Å
B ×1 at 0.3257 0.9969 0.3838; neighbours 3 O at 1.36–1.40 Å
B ×1 at 0.3236 0.6662 0.8795; neighbours 3 O at 1.35–1.39 Å
B ×1 at 0.6550 0.0005 0.6232; neighbours 3 O at 1.36–1.39 Å
B ×1 at 0.6672 0.3380 0.1297; neighbours 3 O at 1.36–1.40 Å
B ×1 at 0.8461 0.4986 0.3757; neighbours 3 O at 1.36–1.38 Å
B ×1 at 0.8306 0.1669 0.8764; neighbours 3 O at 1.37 Å
O ×1 at 0.1022 0.4859 0.3342; neighbours 1 B at 1.38 Å, 2 Fe at 1.99 Å
O ×1 at 0.0958 0.1530 0.8679; neighbours 1 B at 1.37 Å, 1 Fe at 1.91 Å, 1 Li at 1.97 Å
O ×1 at 0.1762 0.7915 0.8447; neighbours 1 B at 1.39 Å, 2 Fe at 1.94–2.14 Å
O ×1 at 0.2175 0.8594 0.4130; neighbours 1 B at 1.38 Å, 1 Li at 1.99 Å, 2 Fe at 2.03–2.17 Å
O ×1 at 0.1806 0.1239 0.3987; neighbours 1 B at 1.36 Å, 1 Fe at 1.89 Å, 1 Li at 2.15 Å
O ×1 at 0.2015 0.5359 0.9252; neighbours 1 B at 1.39 Å, 2 Fe at 2.01–2.10 Å, 1 Li at 2.05 Å
O ×1 at 0.2772 0.3635 0.6539; neighbours 1 B at 1.36 Å, 2 Li at 1.90–2.34 Å, 1 Fe at 1.95 Å
O ×1 at 0.3159 0.9418 0.0809; neighbours 1 B at 1.37 Å, 2 Fe at 1.98–2.04 Å
O ×1 at 0.3109 0.6244 0.5995; neighbours 1 B at 1.39 Å, 1 Li at 1.96 Å, 2 Fe at 2.06–2.10 Å
O ×1 at 0.3108 0.6909 0.1621; neighbours 1 B at 1.40 Å, 1 Li at 1.93 Å, 2 Fe at 1.95–2.24 Å
O ×1 at 0.4077 0.3333 0.1082; neighbours 1 B at 1.36 Å, 1 Fe at 1.86 Å, 1 Li at 2.20 Å
O ×1 at 0.4001 0.0038 0.6723; neighbours 1 B at 1.39 Å, 1 Li at 1.98 Å, 2 Fe at 2.08–2.10 Å
O ×1 at 0.5890 0.0046 0.3472; neighbours 1 B at 1.40 Å, 2 Fe at 1.97–2.22 Å, 1 Li at 2.01 Å
O ×1 at 0.5842 0.6735 0.8649; neighbours 1 B at 1.35 Å, 1 Fe at 1.90 Å, 1 Li at 1.97 Å
O ×1 at 0.7093 0.3010 0.8460; neighbours 1 B at 1.38 Å, 1 Li at 1.98 Å, 2 Fe at 2.01–2.16 Å
O ×1 at 0.7187 0.3725 0.4216; neighbours 1 B at 1.38 Å, 2 Fe at 1.92–2.10 Å
O ×1 at 0.7220 0.6335 0.3665; neighbours 1 B at 1.36 Å, 2 Li at 1.92–2.12 Å, 1 Fe at 1.94 Å
O ×1 at 0.6792 0.0474 0.9175; neighbours 1 B at 1.38 Å, 2 Fe at 1.95–2.08 Å
O ×1 at 0.8032 0.4699 0.1006; neighbours 1 B at 1.40 Å, 2 Fe at 1.96–2.18 Å, 1 Li at 1.98 Å
O ×1 at 0.7779 0.8669 0.6038; neighbours 1 B at 1.36 Å, 2 Li at 1.88–2.21 Å, 1 Fe at 1.94 Å
O ×1 at 0.7774 0.1336 0.5889; neighbours 1 B at 1.39 Å, 1 Li at 2.03 Å, 2 Fe at 2.07–2.13 Å
O ×1 at 0.8018 0.2150 0.1773; neighbours 1 B at 1.37 Å, 2 Fe at 1.99–2.04 Å
O ×1 at 0.9138 0.8323 0.1538; neighbours 1 B at 1.36 Å, 2 Li at 1.87–2.28 Å, 1 Fe at 1.96 Å
O ×1 at 0.9012 0.5203 0.6623; neighbours 1 B at 1.38 Å, 1 Li at 1.92 Å, 2 Fe at 2.04–2.19 Å
Volume 452.4 Å³ per formula unit, formation energy -2.201 eV/atom

LiFe4B4O12
Space group P1 (No. 1), 42 atoms in the conventional cell
Cell: a = 5.165 Å, b = 8.912 Å, c = 11.078 Å, α = 112.67 °, β = 102.54 °, γ = 90.68 °
Li ×1 at 0.7235 0.3827 0.1149; neighbours 5 O at 1.94–2.28 Å
Li ×1 at 0.2389 0.5937 0.8426; neighbours 4 O at 1.90–2.08 Å
Fe ×1 at 0.9844 0.9766 0.6296; neighbours 5 O at 1.83–2.07 Å
Fe ×1 at 0.7307 0.0508 0.1188; neighbours 5 O at 1.91–2.04 Å
Fe ×1 at 0.5127 0.5283 0.3718; neighbours 5 O at 1.85–2.11 Å
Fe ×1 at 0.7508 0.4168 0.8657; neighbours 5 O at 1.89–2.22 Å
Fe ×1 at 0.2290 0.5696 0.1187; neighbours 5 O at 1.83–2.06 Å
Fe ×1 at 0.4918 0.4681 0.6204; neighbours 5 O at 1.87–2.05 Å
Fe ×1 at 0.0253 0.0195 0.3709; neighbours 5 O at 1.83–2.05 Å
Fe ×1 at 0.2563 0.9442 0.8756; neighbours 5 O at 1.93–2.08 Å
B ×1 at 0.9832 0.3052 0.6236; neighbours 3 O at 1.35–1.38 Å
B ×1 at 0.7294 0.7265 0.1214; neighbours 3 O at 1.35–1.39 Å
B ×1 at 0.5279 0.1841 0.3676; neighbours 3 O at 1.33–1.40 Å
B ×1 at 0.7645 0.7628 0.8734; neighbours 3 O at 1.35–1.40 Å
B ×1 at 0.4738 0.8112 0.6247; neighbours 3 O at 1.33–1.40 Å
B ×1 at 0.2260 0.2318 0.1224; neighbours 3 O at 1.35–1.41 Å
B ×1 at 0.0158 0.6861 0.3642; neighbours 3 O at 1.35–1.39 Å
B ×1 at 0.2741 0.2748 0.8820; neighbours 3 O at 1.35–1.41 Å
O ×1 at 0.9657 0.2205 0.1237; neighbours 1 B at 1.35 Å, 1 Fe at 1.91 Å, 1 Li at 1.94 Å
O ×1 at 0.8825 0.8754 0.1703; neighbours 1 B at 1.38 Å, 2 Fe at 1.98–2.05 Å
O ×1 at 0.8535 0.5839 0.0820; neighbours 1 B at 1.39 Å, 2 Fe at 1.91–2.22 Å, 1 Li at 2.09 Å
O ×1 at 0.8411 0.5565 0.3369; neighbours 1 B at 1.35 Å, 1 Fe at 1.85 Å, 1 Li at 2.28 Å
O ×1 at 0.9639 0.8446 0.4275; neighbours 1 B at 1.37 Å, 2 Fe at 1.94–2.07 Å
O ×1 at 0.7601 0.1561 0.3216; neighbours 1 B at 1.39 Å, 2 Fe at 1.97–2.04 Å
O ×1 at 0.7444 0.3292 0.6609; neighbours 1 B at 1.38 Å, 2 Fe at 1.91–2.09 Å
O ×1 at 0.4640 0.7182 0.1093; neighbours 1 B at 1.35 Å, 1 Fe at 1.83 Å
O ×1 at 0.3699 0.3852 0.1636; neighbours 1 B at 1.41 Å, 2 Fe at 2.00–2.11 Å, 1 Li at 2.01 Å
O ×1 at 0.5281 0.6483 0.5655; neighbours 1 B at 1.40 Å, 2 Fe at 1.94–1.98 Å
O ×1 at 0.6397 0.9333 0.6345; neighbours 1 B at 1.33 Å, 1 Fe at 1.83 Å
O ×1 at 0.3622 0.0972 0.0790; neighbours 1 B at 1.37 Å, 2 Fe at 1.95–2.08 Å
O ×1 at 0.6391 0.9009 0.9278; neighbours 1 B at 1.38 Å, 2 Fe at 1.96–2.02 Å
O ×1 at 0.3657 0.0620 0.3608; neighbours 1 B at 1.33 Å, 1 Fe at 1.83 Å
O ×1 at 0.4682 0.3458 0.4206; neighbours 1 B at 1.40 Å, 2 Fe at 1.93–2.03 Å
O ×1 at 0.6087 0.6125 0.8220; neighbours 1 B at 1.40 Å, 1 Li at 1.98 Å, 2 Fe at 2.05–2.08 Å
O ×1 at 0.5421 0.2803 0.9114; neighbours 1 B at 1.35 Å, 1 Fe at 1.89 Å, 1 Li at 2.07 Å
O ×1 at 0.2516 0.6611 0.3206; neighbours 1 B at 1.39 Å, 2 Fe at 1.94–2.04 Å
O ×1 at 0.2442 0.8377 0.6714; neighbours 1 B at 1.38 Å, 2 Fe at 1.94–2.07 Å
O ×1 at 0.0449 0.1472 0.5661; neighbours 1 B at 1.38 Å, 2 Fe at 1.95–2.00 Å
O ×1 at 0.1557 0.4352 0.6487; neighbours 1 B at 1.35 Å, 1 Fe at 1.87 Å, 1 Li at 2.01 Å
O ×1 at 0.1536 0.4212 0.9161; neighbours 1 B at 1.41 Å, 2 Fe at 2.03–2.06 Å, 1 Li at 2.08 Å
O ×1 at 0.1136 0.1283 0.8256; neighbours 1 B at 1.38 Å, 2 Fe at 2.02 Å
O ×1 at 0.0243 0.7701 0.8716; neighbours 1 B at 1.35 Å, 1 Li at 1.90 Å, 1 Fe at 1.93 Å
Volume 228.4 Å³ per formula unit, formation energy -2.140 eV/atom

LiFe2B2O6
Space group P1 (No. 1), 44 atoms in the conventional cell
Cell: a = 5.124 Å, b = 8.956 Å, c = 9.807 Å, α = 88.75 °, β = 89.65 °, γ = 89.31 °
Li ×1 at 0.1590 0.1642 0.6157; neighbours 5 O at 1.88–2.46 Å
Li ×1 at 0.3389 0.3162 0.9046; neighbours 4 O at 1.96–2.04 Å
Li ×1 at 0.6722 0.6766 0.1109; neighbours 4 O at 1.91–2.07 Å
Li ×1 at 0.8249 0.8368 0.3999; neighbours 4 O at 1.93–2.05 Å
Fe ×1 at 0.1519 0.8253 0.6347; neighbours 5 O at 1.92–2.24 Å
Fe ×1 at 0.1874 0.4780 0.1400; neighbours 5 O at 1.90–2.28 Å
Fe ×1 at 0.3301 0.9854 0.8810; neighbours 5 O at 1.92–2.07 Å
Fe ×1 at 0.3370 0.6528 0.3819; neighbours 5 O at 1.89–2.08 Å
Fe ×1 at 0.6428 0.3566 0.6296; neighbours 5 O at 1.92–2.20 Å
Fe ×1 at 0.6842 0.0097 0.1291; neighbours 5 O at 1.95–2.19 Å
Fe ×1 at 0.8236 0.1766 0.3783; neighbours 5 O at 1.88–2.11 Å
Fe ×1 at 0.8345 0.5095 0.8734; neighbours 5 O at 1.86–2.16 Å
B ×1 at 0.1534 0.4977 0.6322; neighbours 3 O at 1.35–1.39 Å
B ×1 at 0.1726 0.8238 0.1329; neighbours 3 O at 1.35–1.40 Å
B ×1 at 0.3263 0.9974 0.3847; neighbours 3 O at 1.35–1.39 Å
B ×1 at 0.3363 0.6614 0.8847; neighbours 3 O at 1.36–1.39 Å
B ×1 at 0.6582 0.0055 0.6243; neighbours 3 O at 1.35–1.40 Å
B ×1 at 0.6778 0.3338 0.1251; neighbours 3 O at 1.35–1.39 Å
B ×1 at 0.8361 0.5044 0.3781; neighbours 3 O at 1.36 Å
B ×1 at 0.8338 0.1704 0.8758; neighbours 3 O at 1.36–1.40 Å
O ×1 at 0.0979 0.4956 0.3473; neighbours 1 B at 1.37 Å, 2 Fe at 1.92–2.09 Å
O ×1 at 0.0979 0.1550 0.8648; neighbours 1 B at 1.36 Å, 1 Fe at 1.92 Å, 2 Li at 1.96–2.46 Å
O ×1 at 0.2011 0.7878 0.8433; neighbours 1 B at 1.38 Å, 2 Fe at 1.94–2.08 Å
O ×1 at 0.2224 0.8568 0.4108; neighbours 1 B at 1.39 Å, 2 Fe at 1.94–2.24 Å, 1 Li at 2.05 Å
O ×1 at 0.1758 0.1204 0.4043; neighbours 1 B at 1.35 Å, 1 Fe at 1.88 Å, 1 Li at 2.12 Å
O ×1 at 0.2007 0.5305 0.9118; neighbours 1 B at 1.39 Å, 2 Fe at 1.93–2.28 Å, 1 Li at 2.04 Å
O ×1 at 0.2687 0.3612 0.6437; neighbours 1 B at 1.35 Å, 1 Li at 1.88 Å, 1 Fe at 1.92 Å
O ×1 at 0.3187 0.9398 0.0788; neighbours 1 B at 1.38 Å, 2 Fe at 1.97–2.05 Å
O ×1 at 0.2867 0.6204 0.5817; neighbours 1 B at 1.38 Å, 2 Fe at 1.99–2.03 Å
O ×1 at 0.3091 0.6936 0.1725; neighbours 1 B at 1.40 Å, 1 Li at 1.96 Å, 2 Fe at 2.07–2.08 Å
O ×1 at 0.4203 0.3177 0.1014; neighbours 1 B at 1.35 Å, 1 Fe at 1.90 Å, 1 Li at 1.98 Å
O ×1 at 0.4013 0.0026 0.6734; neighbours 1 B at 1.40 Å, 1 Li at 1.97 Å, 2 Fe at 2.07–2.09 Å
O ×1 at 0.5880 0.0073 0.3472; neighbours 1 B at 1.39 Å, 2 Fe at 1.98–2.19 Å, 1 Li at 2.00 Å
O ×1 at 0.5983 0.6652 0.9037; neighbours 1 B at 1.36 Å, 1 Fe at 1.86 Å, 1 Li at 2.07 Å
O ×1 at 0.7109 0.3073 0.8468; neighbours 1 B at 1.40 Å, 2 Fe at 1.95–2.20 Å, 1 Li at 1.99 Å
O ×1 at 0.7094 0.3767 0.4193; neighbours 1 B at 1.37 Å, 2 Fe at 1.93–2.09 Å
O ×1 at 0.7042 0.6373 0.3679; neighbours 1 B at 1.36 Å, 1 Fe at 1.89 Å, 1 Li at 1.93 Å
O ×1 at 0.6795 0.0541 0.9183; neighbours 1 B at 1.37 Å, 2 Fe at 1.94–2.10 Å
O ×1 at 0.8063 0.4655 0.0905; neighbours 1 B at 1.39 Å, 1 Li at 2.02 Å, 2 Fe at 2.02–2.16 Å
O ×1 at 0.7943 0.8787 0.6021; neighbours 1 B at 1.35 Å, 1 Fe at 1.92 Å, 1 Li at 2.03 Å
O ×1 at 0.7660 0.1441 0.5903; neighbours 1 B at 1.40 Å, 1 Li at 2.04 Å, 2 Fe at 2.04–2.11 Å
O ×1 at 0.8209 0.2149 0.1801; neighbours 1 B at 1.39 Å, 2 Fe at 1.97–2.05 Å
O ×1 at 0.9100 0.8334 0.1476; neighbours 1 B at 1.35 Å, 1 Li at 1.91 Å, 1 Fe at 1.95 Å
O ×1 at 0.8968 0.5184 0.6743; neighbours 1 B at 1.39 Å, 2 Fe at 1.98–2.02 Å
Volume 112.5 Å³ per formula unit, formation energy -2.185 eV/atom